# Polymorphs of Ca8Mn6Cr2O21 (calculated, machine-learned potential, ±20 kJ/mol)

a) P1, 437.8 Å³ per formula unit, energy above the lowest 0.0 kJ/mol
   Ca: 7 to 9 O at 2.25–3.13 Å
   Mn: 5 to 6 O at 1.86–2.46 Å
   Cr: 4 to 5 O at 1.73–2.01 Å
   O: 0 to 2 Cr at 1.73–2.01 Å, 0 to 2 Mn at 1.86–2.46 Å, 2 to 4 Ca at 2.25–3.13 Å
b) P1, 436.3 Å³ per formula unit, energy above the lowest 25.7 kJ/mol
   Ca: 7 to 11 O at 2.23–3.15 Å
   Mn: 4 to 6 O at 1.81–2.36 Å
   Cr: 4 to 6 O at 1.69–2.08 Å
   O: 0 to 2 Mn at 1.81–2.36 Å, 2 to 4 Ca at 2.23–3.15 Å, 0 to 2 Cr at 1.69–2.08 Å

# Polymorphs of Ca8Mn6Ti2O23 (±7 meV/atom)

a) P1, 424.0 Å³ per formula unit, relative energy 0 meV/atom
   Ca: 9 to 12 O at 2.29–3.14 Å
   Ti: 5 to 6 O at 1.74–1.97 Å
   Mn: 5 to 6 O at 1.86–1.98 Å
   O: 0 to 2 Ti at 1.74–1.97 Å, 0 to 2 Mn at 1.86–1.98 Å, 3 to 4 Ca at 2.29–3.14 Å

b) P1, 427.0 Å³ per formula unit, relative energy 2 meV/atom
   Ca: 8 to 12 O at 2.24–3.15 Å
   Ti: 4 to 6 O at 1.76–2.25 Å
   Mn: 4 to 6 O at 1.80–2.51 Å
   O: 0 to 2 Ti at 1.76–2.25 Å, 2 to 4 Ca at 2.24–3.15 Å, 0 to 2 Mn at 1.80–2.51 Å

# Polymorphs of Ca8Mn7CrO20 (±6 kcal/mol)

a) P1, 443.7 Å³ per formula unit, relative energy 0.0 kcal/mol; a = 10.801 Å, b = 10.973 Å, c = 14.976 Å, α = 89.7 °, β = 89.7 °, γ = 89.2 °
   Ca: 7 to 11 O at 2.22–3.15 Å
   Mn: 4 to 6 O at 1.81–2.26 Å
   Cr: 4 to 6 O at 1.70–2.09 Å
   O: 0 to 2 Mn at 1.81–2.26 Å, 2 to 4 Ca at 2.22–3.15 Å, 0 to 2 Cr at 1.70–2.09 Å
b) P1, 437.7 Å³ per formula unit, relative energy 16.4 kcal/mol; a = 7.464 Å, b = 7.612 Å, c = 7.706 Å, α = 90.3 °, β = 90.8 °, γ = 91.0 °
   Ca: 7 to 9 O at 2.25–3.14 Å
   Mn: 5 to 6 O at 1.85–2.23 Å
   Cr: 3 O at 1.75 Å
   O: 0 to 1 Cr at 1.75 Å, 1 to 2 Mn at 1.85–2.23 Å, 2 to 4 Ca at 2.25–3.14 Å